Relaxed crystal structure (calculated, machine-learned potential, ±0.03 eV/atom)

### SbO2
Space group F-43m (No. 216), 96 atoms in the conventional cell
Cell: a = 10.212 Å
Sb ×16 at 0.1187 0.3813 0.6187; neighbours 6 O at 2.01–2.16 Å
Sb ×16 at 0.1292 0.1292 0.3708; neighbours 3 O at 2.01 Å
O ×16 at 0.5882 0.5882 0.0882; neighbours 3 Sb at 2.16 Å
O ×24 at 0.2500 0.2500 0.9462; neighbours 2 Sb at 2.01 Å
O ×24 at 0.0000 0.0000 0.7014; neighbours 2 Sb at 2.01 Å
Volume 33.3 Å³ per formula unit, formation energy -1.333 eV/atom

* * *

Relaxed crystal structure (±0.03 eV per atom)

RuF3
Space group R-3c (No. 167), 24 atoms in the conventional cell
Cell: a = 4.942 Å, c = 13.621 Å
Ru ×6 at 0.3333 0.6667 0.1667; neighbours 6 F at 1.98 Å
F ×18 at 0.6667 0.6756 0.0833; neighbours 2 Ru at 1.98 Å
Volume 48.0 Å³ per formula unit, formation energy -6.59 eV per formula unit
Same arrangement of atoms: CrF3, TmCl3, InF3, Cr3O